# Mg16LuAl12 polymorphs (calculated, machine-learned potential, ±19 kJ/mol)

1) R3m, 576.9 Å³ per formula unit, relative energy 20.3 kJ/mol
   Lu: 7 Mg at 3.07–3.55 Å, 9 Al at 3.18–3.22 Å
   Mg: 3 to 8 Mg at 3.04–3.52 Å, 5 to 12 Al at 2.81–3.27 Å, 0 to 1 Lu at 3.07–3.55 Å
   Al: 3 Al at 2.67–2.76 Å, 7 to 8 Mg at 2.81–3.27 Å, 0 to 1 Lu at 3.18–3.22 Å
2) I-43m, 576.1 Å³ per formula unit, relative energy 0.0 kJ/mol
   Lu: 12 Al at 3.19 Å, 4 Mg at 3.22 Å
   Mg: 6 to 8 Mg at 3.02–3.50 Å, 5 to 6 Al at 2.85–3.17 Å, 0 to 1 Lu at 3.22 Å
   Al: 3 Al at 2.68–2.76 Å, 7 Mg at 2.85–3.17 Å, 1 Lu at 3.19 Å

# Relaxed crystal structures (±0.07 eV per atom)

MgLu2Al
Space group Fm-3m (No. 225), 16 atoms in the conventional cell
Cell: a = 7.151 Å
Lu ×8; neighbours 4 Mg at 3.10 Å, 4 Al at 3.10 Å, 6 Lu at 3.58 Å
Mg ×4; neighbours 8 Lu at 3.10 Å
Al ×4; neighbours 8 Lu at 3.10 Å
Volume 91.4 Å³ per formula unit, formation energy -1.12 eV per formula unit
Same arrangement of atoms: LiSr2Pb, Pm2AlGa, NiTl2Si, La2CuZn

Li3CoNi3O8
Space group Cmc2_1 (No. 36), 60 atoms in the conventional cell
Cell: a = 5.513 Å, b = 9.848 Å, c = 9.121 Å
Li ×8; neighbours 6 O at 1.93–2.22 Å
Li ×4; neighbours 6 O at 1.93–2.14 Å
Co ×4; neighbours 6 O at 1.90–1.93 Å
Ni ×8; neighbours 6 O at 1.87–2.09 Å
Ni ×4; neighbours 6 O at 1.86–1.91 Å
O ×8; neighbours 2 Ni at 1.91–2.09 Å, 1 Co at 1.92 Å, 2 Li at 2.04–2.06 Å
O ×4; neighbours 2 Ni at 1.92 Å, 1 Co at 1.93 Å, 2 Li at 1.94 Å
O ×4; neighbours 3 Ni at 1.86 Å, 3 Li at 2.10–2.22 Å
O ×8; neighbours 2 Ni at 1.90–2.07 Å, 1 Co at 1.91 Å, 2 Li at 1.93 Å
O ×4; neighbours 1 Co at 1.90 Å, 2 Ni at 1.91 Å, 2 Li at 2.05 Å
O ×4; neighbours 3 Ni at 1.87 Å, 3 Li at 1.98–2.14 Å
Volume 123.8 Å³ per formula unit, formation energy -21.23 eV per formula unit

Mg5Ti13O30
Space group P1 (No. 1), 48 atoms in the conventional cell
Cell: a = 5.187 Å, b = 9.972 Å, c = 10.539 Å, α = 89.92 °, β = 83.82 °, γ = 89.84 °
Mg ×1; neighbours 6 O at 1.99–2.19 Å
Mg ×1; neighbours 6 O at 1.99–2.22 Å
Mg ×1; neighbours 6 O at 1.98–2.22 Å
Mg ×1; neighbours 6 O at 1.99–2.19 Å
Mg ×1; neighbours 6 O at 1.99–2.21 Å
Ti ×1; neighbours 6 O at 1.81–2.17 Å
Ti ×1; neighbours 6 O at 1.81–2.16 Å
Ti ×1; neighbours 6 O at 1.79–2.17 Å
Ti ×1; neighbours 6 O at 1.79–2.15 Å
Ti ×1; neighbours 6 O at 1.83–2.11 Å
Ti ×1; neighbours 6 O at 1.83–2.11 Å
Ti ×1; neighbours 6 O at 1.80–2.18 Å
Ti ×1; neighbours 6 O at 1.80–2.19 Å
Ti ×1; neighbours 6 O at 1.79–2.19 Å
Ti ×1; neighbours 6 O at 1.85–2.16 Å
Ti ×1; neighbours 6 O at 1.96–2.14 Å
Ti ×1; neighbours 6 O at 1.79–2.16 Å
Ti ×1; neighbours 6 O at 1.80–2.13 Å
O ×1; neighbours 2 Ti at 1.80–1.99 Å, 1 Mg at 1.99 Å
O ×1; neighbours 2 Ti at 1.79–2.01 Å, 1 Mg at 1.99 Å
O ×1; neighbours 3 Ti at 1.93–2.17 Å, 1 Mg at 2.22 Å
O ×1; neighbours 3 Ti at 1.94–2.15 Å, 1 Mg at 2.18 Å
O ×1; neighbours 2 Ti at 1.96–2.03 Å, 2 Mg at 2.04 Å
O ×1; neighbours 2 Ti at 1.97–2.03 Å, 2 Mg at 2.04 Å
O ×1; neighbours 2 Ti at 1.98–2.02 Å, 2 Mg at 2.03 Å
O ×1; neighbours 3 Ti at 1.92–2.16 Å, 1 Mg at 2.19 Å
O ×1; neighbours 3 Ti at 1.92–2.17 Å, 1 Mg at 2.18 Å
O ×1; neighbours 3 Ti at 1.93–2.18 Å, 1 Mg at 2.16 Å
O ×1; neighbours 3 Ti at 1.91–2.19 Å, 1 Mg at 2.19 Å
O ×1; neighbours 2 Ti at 1.80–1.98 Å, 1 Mg at 1.99 Å
O ×1; neighbours 2 Ti at 1.79–2.00 Å, 1 Mg at 2.00 Å
O ×1; neighbours 2 Ti at 1.85–1.89 Å, 1 Mg at 1.98 Å
O ×1; neighbours 2 Ti at 1.80–1.97 Å, 1 Mg at 2.01 Å
O ×1; neighbours 2 Ti at 1.79–1.99 Å, 1 Mg at 1.99 Å
O ×1; neighbours 2 Ti at 1.79–2.00 Å, 1 Mg at 1.99 Å
O ×1; neighbours 3 Ti at 1.83–2.07 Å
O ×1; neighbours 3 Ti at 1.83–2.06 Å
O ×1; neighbours 3 Ti at 1.94–2.16 Å, 1 Mg at 2.21 Å
O ×1; neighbours 3 Ti at 1.90–2.11 Å, 1 Mg at 2.20 Å
O ×1; neighbours 3 Ti at 1.95–2.11 Å, 1 Mg at 2.22 Å
O ×1; neighbours 3 Ti at 1.89–2.13 Å, 1 Mg at 2.16 Å
O ×1; neighbours 2 Ti at 1.92–2.06 Å, 2 Mg at 2.05 Å
O ×1; neighbours 3 Ti at 2.00–2.08 Å, 1 Mg at 2.07 Å
O ×1; neighbours 3 Ti at 2.02–2.05 Å, 1 Mg at 2.06 Å
O ×1; neighbours 4 Ti at 1.96–2.19 Å
O ×1; neighbours 4 Ti at 1.96–2.16 Å
O ×1; neighbours 2 Ti at 1.81–1.95 Å, 1 Mg at 1.99 Å
O ×1; neighbours 2 Ti at 1.81–1.96 Å, 1 Mg at 2.00 Å
Volume 542.0 Å³ per formula unit, formation energy -156.25 eV per formula unit

Mg6VB
Space group C2/m (No. 12), 32 atoms in the conventional cell
Cell: a = 10.199 Å, b = 3.261 Å, c = 18.335 Å, β = 97.40 °
Mg ×4; neighbours 12 Mg at 3.04–3.26 Å
Mg ×4; neighbours 2 B at 2.47 Å, 1 V at 2.76 Å, 10 Mg at 3.06–3.26 Å
Mg ×4; neighbours 2 B at 2.68 Å, 9 Mg at 2.97–3.31 Å, 3 V at 3.06–3.14 Å
Mg ×4; neighbours 2 V at 2.92 Å, 10 Mg at 2.98–3.26 Å
Mg ×4; neighbours 1 B at 2.47 Å, 3 V at 2.87–3.18 Å, 9 Mg at 2.97–3.26 Å
Mg ×4; neighbours 12 Mg at 3.09–3.31 Å
V ×4; neighbours 2 B at 2.06 Å, 9 Mg at 2.76–3.18 Å, 2 V at 3.26 Å
B ×4; neighbours 2 V at 2.06 Å, 5 Mg at 2.47–2.68 Å
Volume 151.2 Å³ per formula unit, formation energy 1.25 eV per formula unit

Li4Co2MnO7
Space group Cm (No. 8), 56 atoms in the conventional cell
Cell: a = 18.842 Å, b = 2.816 Å, c = 9.422 Å, β = 115.42 °
Li ×2; neighbours 6 O at 1.91–2.20 Å
Li ×2; neighbours 6 O at 1.89–2.31 Å
Li ×2; neighbours 6 O at 2.01–2.25 Å
Li ×2; neighbours 6 O at 1.89–2.23 Å
Li ×2; neighbours 6 O at 1.95–2.19 Å
Li ×2; neighbours 6 O at 2.00–2.18 Å
Li ×2; neighbours 6 O at 1.94–2.14 Å
Li ×2; neighbours 6 O at 1.96–2.14 Å
Mn ×2; neighbours 6 O at 1.87–1.92 Å, 2 Mn at 2.82 Å
Mn ×2; neighbours 6 O at 1.77–2.02 Å, 2 Mn at 2.82 Å
Co ×2; neighbours 6 O at 1.88–1.95 Å
Co ×2; neighbours 6 O at 1.91 Å
Co ×2; neighbours 6 O at 1.85–2.03 Å
Co ×2; neighbours 6 O at 1.90–1.92 Å
O ×2; neighbours 2 Mn at 1.92 Å, 1 Co at 1.95 Å, 3 Li at 2.18–2.20 Å
O ×2; neighbours 2 Mn at 1.89 Å, 4 Li at 1.94–2.13 Å
O ×2; neighbours 3 Co at 1.90 Å, 3 Li at 2.06–2.25 Å
O ×2; neighbours 1 Co at 1.85 Å, 5 Li at 1.89–1.96 Å
O ×2; neighbours 3 Co at 1.90 Å, 3 Li at 2.04–2.25 Å
O ×2; neighbours 1 Mn at 1.87 Å, 2 Co at 1.97 Å, 3 Li at 2.06–2.12 Å
O ×2; neighbours 2 Co at 1.92 Å, 1 Mn at 2.02 Å, 3 Li at 2.06–2.10 Å
O ×2; neighbours 1 Mn at 1.77 Å, 5 Li at 1.91–2.14 Å
O ×2; neighbours 3 Co at 1.88–1.92 Å, 3 Li at 2.13–2.15 Å
O ×2; neighbours 2 Co at 1.89 Å, 4 Li at 1.95–2.02 Å
O ×2; neighbours 3 Co at 1.90 Å, 3 Li at 2.00–2.23 Å
O ×2; neighbours 2 Mn at 1.90 Å, 1 Co at 2.03 Å, 3 Li at 2.05–2.19 Å
O ×2; neighbours 1 Co at 1.92 Å, 2 Mn at 1.95 Å, 3 Li at 2.11–2.13 Å
O ×2; neighbours 1 Mn at 1.91 Å, 2 Co at 1.93 Å, 3 Li at 2.14–2.31 Å
Volume 112.9 Å³ per formula unit, formation energy -26.64 eV per formula unit

HoTiGe
Space group P4/nmm (No. 129), 6 atoms in the conventional cell
Cell: a = 4.022 Å, c = 7.585 Å
Ho ×2; neighbours 5 Ge at 2.94–3.10 Å, 4 Ti at 3.30 Å, 8 Ho at 3.69–4.02 Å
Ti ×2; neighbours 4 Ge at 2.74 Å, 4 Ti at 2.84 Å, 4 Ho at 3.30 Å
Ge ×2; neighbours 4 Ti at 2.74 Å, 5 Ho at 2.94–3.10 Å
Volume 61.4 Å³ per formula unit, formation energy -2.34 eV per formula unit
Same arrangement of atoms: DyScSb, TbTiSi, YTiGe, GdTiGe

UMnAl
Space group Amm2 (No. 38), 24 atoms in the conventional cell
Cell: a = 8.266 Å, b = 5.333 Å, c = 9.365 Å
U ×4; neighbours 5 Mn at 3.01–3.07 Å, 4 U at 3.04–3.44 Å, 7 Al at 3.08–3.18 Å
U ×4; neighbours 4 U at 2.68–3.44 Å, 7 Mn at 2.98–3.15 Å, 5 Al at 3.12–3.20 Å
Mn ×2; neighbours 6 Al at 2.62–2.77 Å, 6 U at 3.07–3.15 Å
Mn ×4; neighbours 4 Mn at 2.54–2.79 Å, 2 Al at 2.56 Å, 6 U at 2.98–3.04 Å
Mn ×2; neighbours 2 Al at 2.57 Å, 4 Mn at 2.62–2.77 Å, 6 U at 2.99–3.01 Å
Al ×4; neighbours 4 Mn at 2.56–2.65 Å, 2 Al at 2.67 Å, 6 U at 3.12–3.20 Å
Al ×4; neighbours 4 Al at 2.59–2.74 Å, 2 Mn at 2.62–2.77 Å, 6 U at 3.08–3.18 Å
Volume 51.6 Å³ per formula unit, formation energy -0.56 eV per formula unit

C3H8N2Se
Space group Pbca (No. 61), 112 atoms in the conventional cell
Cell: a = 6.087 Å, b = 11.836 Å, c = 14.756 Å
H ×8; neighbours 1 C at 1.09 Å
H ×8; neighbours 1 C at 1.09 Å
H ×8; neighbours 1 C at 1.09 Å
H ×8; neighbours 1 N at 1.01 Å
H ×8; neighbours 1 C at 1.08 Å
H ×8; neighbours 1 N at 1.02 Å
H ×8; neighbours 1 C at 1.09 Å
H ×8; neighbours 1 C at 1.09 Å
C ×8; neighbours 3 H at 1.09 Å, 1 N at 1.46 Å
C ×8; neighbours 2 N at 1.33 Å, 1 Se at 1.87 Å
C ×8; neighbours 3 H at 1.08 Å, 1 N at 1.46 Å
Se ×8; neighbours 1 C at 1.87 Å
N ×8; neighbours 2 H at 1.01 Å, 1 C at 1.33 Å
N ×8; neighbours 3 C at 1.33–1.46 Å
Volume 132.9 Å³ per formula unit, formation energy -1.53 eV per formula unit